Crystal structures (calculated, machine-learned potential, ±0.7 kcal/mol per atom)

### Fe2Te3O9
Space group Pnma (No. 62), 56 atoms in the conventional cell
Cell: a = 9.455 Å, b = 7.481 Å, c = 10.990 Å
Fe ×8 at 0.2752 0.4448 0.0599; neighbours 6 O at 1.90–2.15 Å
Te ×4 at 0.5384 0.7500 0.1643; neighbours 3 O at 1.86–1.93 Å
Te ×4 at 0.0371 0.7500 0.9893; neighbours 3 O at 1.88 Å
Te ×4 at 0.1080 0.2500 0.3214; neighbours 3 O at 1.86–1.92 Å
O ×4 at 0.8469 0.7500 0.0377; neighbours 1 Te at 1.88 Å, 2 Fe at 2.15 Å
O ×4 at 0.2418 0.2500 0.1896; neighbours 1 Te at 1.92 Å, 2 Fe at 2.06 Å
O ×4 at 0.4223 0.2500 0.0078; neighbours 1 Te at 1.93 Å, 2 Fe at 2.09 Å
O ×8 at 0.1971 0.0636 0.4038; neighbours 1 Te at 1.86 Å, 1 Fe at 1.95 Å
O ×8 at 0.9086 0.9363 0.3393; neighbours 1 Te at 1.86 Å, 1 Fe at 1.90 Å
O ×8 at 0.0964 0.9345 0.0951; neighbours 1 Te at 1.89 Å, 1 Fe at 1.96 Å
Volume 194.3 Å³ per formula unit, formation energy -431 kcal/mol

---

### Fe2Te4O11
Space group P2_1/c (No. 14), 68 atoms in the conventional cell
Cell: a = 11.770 Å, b = 6.902 Å, c = 14.042 Å, β = 123.66 °
Fe ×4 at 0.6169 0.7510 0.8737; neighbours 5 O at 1.87–2.04 Å
Fe ×4 at 0.7848 0.4555 0.0990; neighbours 6 O at 1.93–2.13 Å
Te ×4 at 0.8759 0.7931 0.8659; neighbours 4 O at 1.88–2.30 Å
Te ×4 at 0.7296 0.2039 0.3358; neighbours 3 O at 1.85–1.93 Å
Te ×4 at 0.8950 0.9053 0.1447; neighbours 4 O at 1.87–2.40 Å
Te ×4 at 0.5027 0.7421 0.5243; neighbours 4 O at 1.87–2.34 Å
O ×4 at 0.0233 0.9642 0.1036; neighbours 2 Te at 1.93–1.96 Å
O ×4 at 0.2186 0.7109 0.0132; neighbours 1 Te at 1.85 Å, 1 Fe at 1.93 Å
O ×4 at 0.3337 0.7728 0.3851; neighbours 1 Te at 1.87 Å, 1 Fe at 1.98 Å
O ×4 at 0.0418 0.8256 0.2895; neighbours 1 Te at 1.88 Å, 1 Fe at 1.97 Å
O ×4 at 0.4548 0.7477 0.2285; neighbours 1 Te at 1.86 Å, 1 Fe at 1.87 Å
O ×4 at 0.2082 0.1814 0.2943; neighbours 2 Te at 1.90–2.40 Å, 1 Fe at 2.13 Å
O ×4 at 0.8564 0.6800 0.0573; neighbours 1 Te at 1.87 Å, 1 Fe at 2.00 Å
O ×4 at 0.5914 0.5743 0.9732; neighbours 2 Fe at 2.00–2.13 Å, 1 Te at 2.01 Å
O ×4 at 0.5738 0.9356 0.9635; neighbours 2 Te at 1.93–2.34 Å, 1 Fe at 2.04 Å
O ×4 at 0.7429 0.9361 0.8708; neighbours 1 Te at 1.88 Å, 1 Fe at 1.97 Å
O ×4 at 0.7060 0.5741 0.8211; neighbours 2 Te at 1.93–2.30 Å, 1 Fe at 2.00 Å
Volume 237.4 Å³ per formula unit, formation energy -510 kcal/mol

---

### Fe2TeO6
Space group P4_2/mnm (No. 136), 18 atoms in the conventional cell
Cell: a = 4.589 Å, c = 9.054 Å
Fe ×4 at 0.5000 0.5000 0.3353; neighbours 6 O at 1.99–2.01 Å
Te ×2 at 0.5000 0.5000 0.0000; neighbours 6 O at 1.91 Å
O ×8 at 0.1920 0.1920 0.6605; neighbours 1 Te at 1.91 Å, 2 Fe at 2.00 Å
O ×4 at 0.7964 0.7964 0.0000; neighbours 1 Te at 1.92 Å, 2 Fe at 1.99 Å
Volume 95.3 Å³ per formula unit, formation energy -312 kcal/mol